# Relaxed crystal structure (calculated, from a machine-learned potential, ±3 kJ/mol per atom)

### Li3NiV4O12
Space group P1 (No. 1), 20 atoms in the conventional cell
Cell: a = 5.686 Å, b = 6.593 Å, c = 6.736 Å, α = 78.77 °, β = 74.67 °, γ = 71.97 °
Li ×1 at 0.2706 0.0793 0.9102; neighbours 6 O at 1.97–2.34 Å
Li ×1 at 0.7231 0.2925 0.7345; neighbours 4 O at 1.95–2.21 Å
Li ×1 at 0.1854 0.7366 0.2877; neighbours 5 O at 2.06–2.25 Å
V ×1 at 0.7346 0.3755 0.2051; neighbours 4 O at 1.63–1.84 Å
V ×1 at 0.7231 0.8367 0.6091; neighbours 5 O at 1.70–2.31 Å
V ×1 at 0.2540 0.1770 0.3798; neighbours 4 O at 1.65–1.81 Å
V ×1 at 0.2543 0.6222 0.8017; neighbours 4 O at 1.64–1.77 Å
Ni ×1 at 0.7629 0.9241 0.0680; neighbours 6 O at 1.96–2.16 Å
O ×1 at 0.3611 0.0051 0.2039; neighbours 1 V at 1.67 Å, 2 Li at 2.10–2.20 Å, 1 Ni at 2.16 Å
O ×1 at 0.1446 0.7983 0.9855; neighbours 1 V at 1.72 Å, 1 Ni at 2.03 Å, 2 Li at 2.06–2.11 Å
O ×1 at 0.3124 0.0406 0.6029; neighbours 2 V at 1.65–2.31 Å, 1 Li at 2.08 Å
O ×1 at 0.2648 0.3774 0.9189; neighbours 1 V at 1.64 Å, 1 Li at 1.97 Å
O ×1 at 0.8311 0.2255 0.0094; neighbours 1 V at 1.68 Å, 2 Li at 2.03–2.34 Å, 1 Ni at 2.08 Å
O ×1 at 0.6694 0.0027 0.7975; neighbours 1 V at 1.74 Å, 1 Ni at 1.96 Å, 2 Li at 1.98–2.12 Å
O ×1 at 0.4097 0.3896 0.3187; neighbours 2 V at 1.78–1.81 Å, 1 Li at 2.25 Å
O ×1 at 0.0669 0.6801 0.6197; neighbours 2 V at 1.74–1.92 Å, 1 Li at 2.15 Å
O ×1 at 0.9241 0.2951 0.4047; neighbours 2 V at 1.77–1.84 Å, 1 Li at 2.21 Å
O ×1 at 0.5770 0.6026 0.6826; neighbours 2 V at 1.77–1.90 Å, 1 Li at 1.95 Å
O ×1 at 0.7276 0.6229 0.1093; neighbours 1 V at 1.63 Å, 1 Ni at 2.02 Å
O ×1 at 0.8033 0.9160 0.3508; neighbours 1 V at 1.70 Å, 1 Ni at 1.97 Å, 1 Li at 2.10 Å
Volume 229.8 Å³ per formula unit, formation energy -4433 kJ/mol